Crystal structures (computed, ±0.05 eV/atom)

K2MgZn4H2P4O16
Space group P1 (No. 1), 29 atoms in the conventional cell
Cell: a = 5.265 Å, b = 8.880 Å, c = 10.157 Å, α = 72.51 °, β = 89.04 °, γ = 75.12 °
K ×1 at 0.1316 0.3340 0.7464; neighbours 6 O at 2.65–3.41 Å
K ×1 at 0.8723 0.6835 0.2724; neighbours 6 O at 2.73–3.48 Å
Mg ×1 at 0.5505 0.4073 0.4972; neighbours 1 O at 2.10 Å
Zn ×1 at 0.4655 0.3638 0.2020; neighbours 4 O at 1.89–1.98 Å
Zn ×1 at 0.5484 0.6389 0.7856; neighbours 4 O at 1.90–2.01 Å
Zn ×1 at 0.2369 0.0827 0.1274; neighbours 4 O at 1.90–2.01 Å
Zn ×1 at 0.7766 0.9154 0.8735; neighbours 4 O at 1.93–2.01 Å
P ×1 at 0.6557 0.2420 0.9620; neighbours 4 O at 1.52–1.57 Å
P ×1 at 0.3604 0.7583 0.0418; neighbours 4 O at 1.52–1.56 Å
P ×1 at 0.0277 0.2170 0.3695; neighbours 4 O at 1.51–1.58 Å
P ×1 at 0.9920 0.7887 0.6339; neighbours 4 O at 1.50–1.59 Å
H ×1 at 0.0342 0.0783 0.5876; neighbours 1 O at 0.99 Å
H ×1 at 0.9807 0.9168 0.4171; neighbours 1 O at 0.98 Å
O ×1 at 0.4800 0.5842 0.1348; neighbours 1 P at 1.52 Å, 1 Zn at 1.89 Å, 2 K at 2.96–3.48 Å
O ×1 at 0.5306 0.4188 0.8790; neighbours 1 P at 1.52 Å, 1 Zn at 1.92 Å, 2 K at 2.88–3.41 Å
O ×1 at 0.5137 0.2060 0.1012; neighbours 1 P at 1.57 Å, 2 Zn at 1.94–2.01 Å
O ×1 at 0.5072 0.7862 0.9053; neighbours 1 P at 1.56 Å, 2 Zn at 2.01 Å
O ×1 at 0.4189 0.8718 0.1180; neighbours 1 P at 1.53 Å, 1 Zn at 1.90 Å, 1 K at 2.73 Å
O ×1 at 0.5994 0.1299 0.8846; neighbours 1 P at 1.52 Å, 1 Zn at 1.93 Å, 1 K at 2.76 Å
O ×1 at 0.9495 0.2127 0.9929; neighbours 1 P at 1.52 Å, 1 Zn at 1.93 Å, 1 K at 2.68 Å
O ×1 at 0.0655 0.7900 0.0118; neighbours 1 P at 1.52 Å, 1 Zn at 1.95 Å, 1 K at 2.80 Å
O ×1 at 0.1446 0.3577 0.2991; neighbours 1 P at 1.51 Å, 1 Zn at 1.95 Å, 1 K at 2.81 Å
O ×1 at 0.8881 0.6449 0.7122; neighbours 1 P at 1.52 Å, 1 Zn at 1.93 Å, 1 K at 2.65 Å
O ×1 at 0.1136 0.0733 0.3119; neighbours 1 P at 1.52 Å, 1 Zn at 1.96 Å
O ×1 at 0.8802 0.9386 0.6843; neighbours 1 P at 1.54 Å, 1 Zn at 1.95 Å
O ×1 at 0.7257 0.2774 0.3628; neighbours 1 P at 1.54 Å, 1 Zn at 1.98 Å, 1 Mg at 2.10 Å
O ×1 at 0.2877 0.7476 0.6375; neighbours 1 P at 1.50 Å, 1 Zn at 1.90 Å
O ×1 at 0.1187 0.1603 0.5279; neighbours 1 H at 0.99 Å, 1 P at 1.58 Å, 1 K at 3.07 Å
O ×1 at 0.8927 0.8381 0.4758; neighbours 1 H at 0.98 Å, 1 P at 1.59 Å, 1 K at 2.82 Å
Volume 436.7 Å³ per formula unit, formation energy -2.130 eV/atom

---

CsNdP4O12
Space group Cc (No. 9), 216 atoms in the conventional cell
Cell: a = 15.168 Å, b = 21.455 Å, c = 13.127 Å, β = 125.27 °
Cs ×4 at 0.3852 0.6175 0.5053; neighbours 12 O at 3.10–3.64 Å
Cs ×4 at 0.4865 0.7489 0.2324; neighbours 12 O at 3.09–3.65 Å
Cs ×4 at 0.9959 0.5013 0.2620; neighbours 12 O at 3.09–3.64 Å
Nd ×4 at 0.7492 0.3754 0.2517; neighbours 8 O at 2.40–2.50 Å
Nd ×4 at 0.9361 0.6886 0.3728; neighbours 8 O at 2.41–2.47 Å
Nd ×4 at 0.3133 0.5622 0.1256; neighbours 8 O at 2.41–2.47 Å
P ×4 at 0.5839 0.4105 0.9140; neighbours 4 O at 1.48–1.61 Å
P ×4 at 0.9196 0.3398 0.5855; neighbours 4 O at 1.47–1.62 Å
P ×4 at 0.2144 0.2930 0.6812; neighbours 4 O at 1.48–1.61 Å
P ×4 at 0.7835 0.4565 0.8198; neighbours 4 O at 1.47–1.61 Å
P ×4 at 0.5735 0.2534 0.2409; neighbours 4 O at 1.48–1.62 Å
P ×4 at 0.8003 0.6199 0.5071; neighbours 4 O at 1.48–1.61 Å
P ×4 at 0.5830 0.4974 0.2586; neighbours 4 O at 1.47–1.61 Å
P ×4 at 0.0447 0.6299 0.9937; neighbours 4 O at 1.48–1.61 Å
P ×4 at 0.3420 0.6632 0.9206; neighbours 4 O at 1.47–1.61 Å
P ×4 at 0.2800 0.4600 0.3265; neighbours 4 O at 1.48–1.61 Å
P ×4 at 0.2025 0.2900 0.1729; neighbours 4 O at 1.48–1.62 Å
P ×4 at 0.1723 0.5867 0.5791; neighbours 4 O at 1.48–1.61 Å
O ×4 at 0.6725 0.3688 0.9142; neighbours 2 P at 1.60 Å, 1 Cs at 3.50 Å
O ×4 at 0.0100 0.3809 0.5864; neighbours 2 P at 1.60–1.62 Å, 1 Cs at 3.51 Å
O ×4 at 0.1661 0.2933 0.7626; neighbours 2 P at 1.61 Å, 1 Cs at 3.55 Å
O ×4 at 0.6542 0.4556 0.7391; neighbours 2 P at 1.60 Å
O ×4 at 0.9680 0.7293 0.1095; neighbours 2 P at 1.60 Å, 1 Cs at 3.50 Å
O ×4 at 0.8168 0.5549 0.4594; neighbours 2 P at 1.61 Å, 1 Cs at 3.49 Å
O ×4 at 0.6074 0.5209 0.3891; neighbours 2 P at 1.59–1.61 Å
O ×4 at 0.1099 0.6949 0.0420; neighbours 2 P at 1.60 Å, 1 Cs at 3.56 Å
O ×4 at 0.3590 0.5985 0.8719; neighbours 2 P at 1.59–1.61 Å
O ×4 at 0.1733 0.4365 0.1959; neighbours 2 P at 1.60 Å, 1 Cs at 3.55 Å
O ×4 at 0.2256 0.3150 0.3026; neighbours 2 P at 1.61 Å, 1 Cs at 3.49 Å
O ×4 at 0.2375 0.6513 0.6274; neighbours 2 P at 1.61 Å, 1 Cs at 3.50 Å
O ×4 at 0.6059 0.4086 0.0398; neighbours 1 P at 1.48 Å, 1 Nd at 2.45 Å, 1 Cs at 3.16 Å
O ×4 at 0.8180 0.3412 0.4586; neighbours 1 P at 1.48 Å, 1 Nd at 2.40 Å
O ×4 at 0.7571 0.7302 0.6842; neighbours 1 P at 1.48 Å, 1 Nd at 2.46 Å, 1 Cs at 3.19 Å
O ×4 at 0.8220 0.5200 0.8176; neighbours 1 P at 1.49 Å, 1 Nd at 2.43 Å, 1 Cs at 3.15 Å
O ×4 at 0.0593 0.7419 0.3415; neighbours 1 P at 1.48 Å, 1 Nd at 2.42 Å
O ×4 at 0.8546 0.6711 0.4870; neighbours 1 P at 1.48 Å, 1 Nd at 2.46 Å, 1 Cs at 3.14 Å
O ×4 at 0.4673 0.5088 0.1570; neighbours 1 P at 1.49 Å, 1 Nd at 2.41 Å, 1 Cs at 3.16 Å
O ×4 at 0.1197 0.5787 0.0147; neighbours 1 P at 1.49 Å, 1 Nd at 2.44 Å, 1 Cs at 3.21 Å
O ×4 at 0.3313 0.6504 0.0245; neighbours 1 P at 1.49 Å, 1 Nd at 2.42 Å, 1 Cs at 3.17 Å
O ×4 at 0.3293 0.5127 0.3025; neighbours 1 P at 1.49 Å, 1 Nd at 2.44 Å, 1 Cs at 3.20 Å
O ×4 at 0.7774 0.7384 0.1990; neighbours 1 P at 1.48 Å, 1 Nd at 2.41 Å
O ×4 at 0.0584 0.5982 0.4735; neighbours 1 P at 1.48 Å, 1 Nd at 2.47 Å, 1 Cs at 3.14 Å
O ×4 at 0.4779 0.3891 0.8046; neighbours 1 P at 1.48 Å, 1 Nd at 2.46 Å, 2 Cs at 3.13–3.64 Å
O ×4 at 0.9263 0.3609 0.6967; neighbours 1 P at 1.47 Å, 1 Nd at 2.47 Å, 1 Cs at 3.09 Å
O ×4 at 0.2858 0.3481 0.7230; neighbours 1 P at 1.48 Å, 1 Nd at 2.47 Å, 2 Cs at 3.18–3.63 Å
O ×4 at 0.8182 0.4022 0.7828; neighbours 1 P at 1.47 Å, 1 Nd at 2.44 Å, 1 Cs at 3.53 Å
O ×4 at 0.5951 0.3159 0.2128; neighbours 1 P at 1.48 Å, 1 Nd at 2.45 Å, 1 Cs at 3.10 Å
O ×4 at 0.8290 0.6075 0.6337; neighbours 1 P at 1.48 Å, 1 Nd at 2.48 Å, 2 Cs at 3.13–3.65 Å
O ×4 at 0.6273 0.4340 0.2783; neighbours 1 P at 1.47 Å, 1 Nd at 2.42 Å, 1 Cs at 3.51 Å
O ×4 at 0.9479 0.6423 0.8666; neighbours 1 P at 1.48 Å, 1 Nd at 2.50 Å, 2 Cs at 3.18–3.61 Å
O ×4 at 0.4245 0.7073 0.9396; neighbours 1 P at 1.47 Å, 1 Nd at 2.44 Å, 1 Cs at 3.50 Å
O ×4 at 0.2459 0.4691 0.4107; neighbours 1 P at 1.48 Å, 1 Nd at 2.47 Å, 2 Cs at 3.18–3.62 Å
O ×4 at 0.0840 0.2835 0.0884; neighbours 1 P at 1.48 Å, 1 Nd at 2.46 Å, 1 Cs at 3.09 Å
O ×4 at 0.2401 0.5441 0.5629; neighbours 1 P at 1.48 Å, 1 Nd at 2.46 Å, 2 Cs at 3.13–3.64 Å
Volume 290.6 Å³ per formula unit, formation energy -2.782 eV/atom

---

KSnN
Space group Cm (No. 8), 6 atoms in the conventional cell
Cell: a = 6.898 Å, b = 7.184 Å, c = 3.286 Å, β = 104.62 °
K ×2 at 0.9479 0.0000 0.0214; neighbours 2 N at 2.68–2.74 Å
Sn ×2 at 0.4362 0.0000 0.7343; neighbours 2 N at 2.07 Å
N ×2 at 0.6249 0.0000 0.3353; neighbours 2 Sn at 2.07 Å, 2 K at 2.68–2.74 Å
Volume 78.8 Å³ per formula unit, formation energy 0.145 eV/atom

---

Cr2H3P4O16
Space group P1 (No. 1), 25 atoms in the conventional cell
Cell: a = 4.740 Å, b = 6.852 Å, c = 8.088 Å, α = 91.03 °, β = 90.19 °, γ = 98.70 °
Cr ×1 at 0.0227 0.5017 0.9960; neighbours 6 O at 1.85–1.95 Å
Cr ×1 at 0.5073 0.9998 0.4997; neighbours 6 O at 1.83–1.95 Å
P ×1 at 0.0729 0.2373 0.6750; neighbours 4 O at 1.51–1.55 Å
P ×1 at 0.4495 0.2662 0.1677; neighbours 4 O at 1.51–1.55 Å
P ×1 at 0.5864 0.7379 0.8242; neighbours 4 O at 1.52–1.55 Å
P ×1 at 0.9522 0.7646 0.3234; neighbours 4 O at 1.51–1.58 Å
H ×1 at 0.8445 0.9104 0.0090; neighbours 1 O at 0.97 Å
H ×1 at 0.0824 0.4715 0.5044; neighbours 1 O at 0.98 Å
H ×1 at 0.6850 0.6135 0.5107; neighbours 1 O at 0.99 Å
O ×1 at 0.2622 0.8058 0.3794; neighbours 1 P at 1.52 Å, 1 Cr at 1.88 Å
O ×1 at 0.1158 0.2907 0.8565; neighbours 1 P at 1.51 Å, 1 Cr at 1.92 Å
O ×1 at 0.2885 0.4436 0.1509; neighbours 1 P at 1.54 Å, 1 Cr at 1.86 Å
O ×1 at 0.2172 0.4174 0.5759; neighbours 1 H at 0.98 Å, 1 P at 1.55 Å
O ×1 at 0.2886 0.6906 0.8986; neighbours 1 P at 1.53 Å, 1 Cr at 1.85 Å
O ×1 at 0.5730 0.7834 0.6413; neighbours 1 P at 1.52 Å, 1 Cr at 1.95 Å
O ×1 at 0.2806 0.0727 0.0931; neighbours 1 P at 1.55 Å
O ×1 at 0.2248 0.0564 0.6373; neighbours 1 P at 1.55 Å, 1 Cr at 1.83 Å
O ×1 at 0.8025 0.9421 0.3623; neighbours 1 P at 1.53 Å, 1 Cr at 1.87 Å
O ×1 at 0.7482 0.9289 0.9051; neighbours 1 H at 0.97 Å, 1 P at 1.55 Å
O ×1 at 0.4370 0.1977 0.3464; neighbours 1 P at 1.53 Å, 1 Cr at 1.92 Å
O ×1 at 0.7461 0.3123 0.0978; neighbours 1 P at 1.51 Å, 1 Cr at 1.90 Å
O ×1 at 0.8076 0.5782 0.4198; neighbours 1 H at 0.99 Å, 1 P at 1.58 Å
O ×1 at 0.7477 0.5611 0.8450; neighbours 1 P at 1.54 Å, 1 Cr at 1.88 Å
O ×1 at 0.9220 0.7093 0.1420; neighbours 1 P at 1.51 Å, 1 Cr at 1.95 Å
O ×1 at 0.7641 0.1889 0.6186; neighbours 1 P at 1.52 Å, 1 Cr at 1.89 Å
Volume 259.6 Å³ per formula unit, formation energy -1.966 eV/atom

---

MgCeTi2O6
Space group Cm (No. 8), 20 atoms in the conventional cell
Cell: a = 10.887 Å, b = 3.668 Å, c = 7.078 Å, β = 106.48 °
Ce ×2 at 0.0013 0.0000 0.4987; neighbours 6 O at 2.33–2.45 Å
Mg ×2 at 0.0014 0.5000 0.0294; neighbours 6 O at 1.97–2.43 Å
Ti ×2 at 0.2250 0.0000 0.1648; neighbours 5 O at 1.83–2.07 Å
Ti ×2 at 0.2806 0.5000 0.8367; neighbours 5 O at 1.77–2.02 Å
O ×2 at 0.0441 0.0000 0.1944; neighbours 1 Ti at 2.04 Å, 2 Mg at 2.15 Å, 1 Ce at 2.33 Å
O ×2 at 0.4385 0.5000 0.7961; neighbours 1 Ti at 1.82 Å, 1 Ce at 2.39 Å, 2 Mg at 2.43 Å
O ×2 at 0.3630 0.0000 0.3850; neighbours 1 Ti at 1.83 Å, 2 Ce at 2.37 Å
O ×2 at 0.1529 0.5000 0.6161; neighbours 1 Ti at 1.77 Å, 2 Ce at 2.45 Å
O ×2 at 0.1843 0.5000 0.0426; neighbours 1 Mg at 1.97 Å, 3 Ti at 2.02 Å
O ×2 at 0.3090 0.0000 0.9362; neighbours 3 Ti at 1.96–2.07 Å, 1 Mg at 2.01 Å
Volume 135.5 Å³ per formula unit, formation energy -3.250 eV/atom

---

Nd3Bi13Ti12O48
Space group P1 (No. 1), 76 atoms in the conventional cell
Cell: a = 5.386 Å, b = 10.751 Å, c = 16.590 Å, α = 89.99 °, β = 80.74 °, γ = 89.90 °
Nd: neighbours 12 O at 2.35–3.18 Å
Ti: neighbours 6 O at 1.74–2.39 Å
Bi: neighbours 6 to 8 O at 2.18–2.92 Å
O: neighbours 0 to 2 Ti at 1.74–2.39 Å, 0 to 4 Nd at 2.35–3.18 Å, 0 to 4 Bi at 2.18–2.92 Å
Volume 948.2 Å³ per formula unit, formation energy -2.495 eV/atom

---

Gd2NBr3
Space group P-1 (No. 2), 24 atoms in the conventional cell
Cell: a = 8.207 Å, b = 8.268 Å, c = 10.261 Å, α = 106.93 °, β = 103.86 °, γ = 99.07 °
Gd ×2 at 0.0921 0.8405 0.2728; neighbours 2 N at 2.23–2.29 Å, 5 Br at 2.84–3.32 Å
Gd ×2 at 0.5722 0.9179 0.3563; neighbours 2 N at 2.24–2.27 Å, 5 Br at 2.92–3.09 Å
Gd ×2 at 0.2989 0.2454 0.3252; neighbours 2 N at 2.23–2.27 Å, 5 Br at 2.85–3.55 Å
Gd ×2 at 0.1577 0.9211 0.9420; neighbours 2 N at 2.23–2.25 Å, 6 Br at 2.95–3.60 Å
Br ×2 at 0.7256 0.7570 0.1154; neighbours 3 Gd at 2.92–3.09 Å
Br ×2 at 0.5325 0.1386 0.1707; neighbours 4 Gd at 2.85–3.25 Å
Br ×2 at 0.2780 0.6831 0.0916; neighbours 3 Gd at 2.84–3.05 Å
Br ×2 at 0.4235 0.4317 0.6350; neighbours 3 Gd at 2.92–3.08 Å
Br ×2 at 0.0412 0.4465 0.2568; neighbours 3 Gd at 2.97–3.17 Å
Br ×2 at 0.0736 0.8452 0.5653; neighbours 5 Gd at 3.02–3.60 Å
N ×2 at 0.3471 0.0245 0.4069; neighbours 4 Gd at 2.23–2.27 Å
N ×2 at 0.0972 0.0287 0.1481; neighbours 4 Gd at 2.23–2.29 Å
Volume 156.7 Å³ per formula unit, formation energy -2.054 eV/atom

---

Ce8Ni18P11
Space group P-6m2 (No. 187), 74 atoms in the conventional cell
Cell: a = 18.183 Å, c = 3.874 Å
Ce ×3 at 0.0467 0.5233 0.5000; neighbours 8 P at 2.95–3.70 Å, 10 Ni at 2.96–3.09 Å, 4 Ce at 3.87–3.91 Å
Ce ×3 at 0.7782 0.5564 0.0000; neighbours 12 Ni at 2.88–3.16 Å, 6 P at 3.06–3.64 Å, 4 Ce at 3.87–4.08 Å
Ce ×6 at 0.2181 0.9986 0.0000; neighbours 7 P at 2.95–3.62 Å, 8 Ni at 2.99–3.09 Å, 6 Ce at 3.87–4.08 Å
Ce ×3 at 0.2596 0.5193 0.5000; neighbours 7 P at 2.96–3.60 Å, 8 Ni at 3.01–3.07 Å, 6 Ce at 3.87–4.02 Å
Ce ×1 at 0.0000 0.0000 0.0000; neighbours 6 P at 3.00 Å, 6 Ni at 3.01 Å, 8 Ce at 3.87–3.98 Å
Ni ×3 at 0.2911 0.1456 0.5000; neighbours 3 P at 2.25–2.29 Å, 6 Ce at 3.02–3.08 Å
Ni ×6 at 0.4017 0.0308 0.0000; neighbours 4 P at 2.30–2.33 Å, 4 Ni at 2.65–2.75 Å, 4 Ce at 3.08–3.16 Å
Ni ×6 at 0.0763 0.7063 0.5000; neighbours 4 P at 2.31–2.34 Å, 4 Ni at 2.75 Å, 4 Ce at 3.06–3.09 Å
Ni ×3 at 0.7106 0.2894 0.5000; neighbours 8 Ni at 2.39–2.49 Å, 2 Ce at 2.88 Å
Ni ×3 at 0.4057 0.5943 0.0000; neighbours 3 P at 2.28 Å, 6 Ce at 2.96–3.01 Å
Ni ×3 at 0.1848 0.8152 0.0000; neighbours 4 P at 2.30–2.33 Å, 4 Ni at 2.77 Å, 4 Ce at 3.05–3.08 Å
Ni ×6 at 0.6315 0.1314 0.5000; neighbours 3 P at 2.21–2.35 Å, 6 Ni at 2.39–2.78 Å, 3 Ce at 3.03–3.05 Å
Ni ×3 at 0.6161 0.3839 0.0000; neighbours 1 P at 2.17 Å, 10 Ni at 2.45–2.78 Å, 2 Ce at 3.05 Å
Ni ×3 at 0.8537 0.9268 0.5000; neighbours 3 P at 2.27–2.30 Å, 6 Ce at 2.99–3.01 Å
P ×6 at 0.9286 0.6403 0.5000; neighbours 5 Ni at 2.21–2.33 Å, 5 Ce at 2.95–3.70 Å
P ×6 at 0.1172 0.6676 0.0000; neighbours 5 Ni at 2.28–2.33 Å, 5 Ce at 2.96–3.62 Å
P ×3 at 0.5473 0.4527 0.0000; neighbours 7 Ni at 2.17–2.35 Å, 4 Ce at 2.95–3.64 Å
P ×3 at 0.1454 0.2908 0.5000; neighbours 5 Ni at 2.27–2.34 Å, 5 Ce at 2.98–3.60 Å
P ×3 at 0.1454 0.0727 0.5000; neighbours 3 Ni at 2.29 Å, 6 Ce at 3.00–3.02 Å
P ×1 at 0.3333 0.6667 0.0000; neighbours 3 Ni at 2.28 Å, 6 Ce at 3.02 Å
Volume 554.6 Å³ per formula unit, formation energy -1.048 eV/atom